Crystal structures of Gd2AgZn (calculated, machine-learned potential, ±3 kJ/mol)

A) Fm-3m, 94.2 Å³ per formula unit, energy above the lowest 6.9 kJ/mol
   Gd: 4 Ag at 3.13 Å, 4 Zn at 3.13 Å, 6 Gd at 3.61 Å
   Zn: 8 Gd at 3.13 Å
   Ag: 8 Gd at 3.13 Å
B) P4/mmm, 93.6 Å³ per formula unit, energy above the lowest 0.0 kJ/mol
   Gd: 4 Zn at 3.09 Å, 4 Ag at 3.15 Å, 6 Gd at 3.52–3.70 Å
   Zn: 8 Gd at 3.09 Å
   Ag: 8 Gd at 3.15 Å, 4 Ag at 3.60 Å


Crystal structures of GdNi4Al (±7 meV/atom)

1) Cmmm, 84.8 Å³ per formula unit, relative energy 0 meV/atom; a = 5.017 Å, b = 8.427 Å, c = 4.013 Å
   Gd (0.500, 0.000, 0.500): 14 Ni at 2.79–3.17 Å, 4 Al at 3.21 Å, 2 Gd at 4.01 Å
   Al (0.000, 0.000, 0.000): 8 Ni at 2.45 Å, 4 Gd at 3.21 Å
   Ni (0.500, 0.332, 0.500): 2 Al at 2.46 Å, 7 Ni at 2.46–2.86 Å, 3 Gd at 2.79–2.88 Å
   Ni (0.750, 0.750, 0.000): 2 Al at 2.45 Å, 6 Ni at 2.46–2.51 Å, 4 Gd at 3.17 Å
2) P-6m2, 85.5 Å³ per formula unit, relative energy 60 meV/atom; a = 5.060 Å, c = 3.857 Å
   Gd (0.667, 0.333, 0.000): 15 Ni at 2.92–3.18 Å, 3 Al at 2.92 Å, 2 Gd at 3.86 Å
   Al (0.333, 0.667, 0.000): 9 Ni at 2.43–2.92 Å, 3 Gd at 2.92 Å
   Ni (0.000, 0.000, 0.000): 6 Ni at 2.41 Å, 3 Al at 2.92 Å, 3 Gd at 2.92 Å
   Ni (0.165, 0.835, 0.500): 6 Ni at 2.41–2.56 Å, 2 Al at 2.43 Å, 4 Gd at 3.18 Å


Relaxed crystal structures (±5 kJ/mol per atom)

GdHoAl6
Space group P6_3/mmc (No. 194), 16 atoms in the conventional cell
Cell: a = 6.068 Å, c = 9.581 Å
Gd ×2 at 0.6667 0.3333 0.2500; neighbours 12 Al at 2.97–3.04 Å, 6 Ho at 4.24 Å
Ho ×2 at 0.0000 0.0000 0.5000; neighbours 12 Al at 3.03–3.06 Å, 6 Gd at 4.24 Å, 2 Ho at 4.79 Å
Al ×6 at 0.6379 0.8189 0.2500; neighbours 6 Al at 2.77–2.93 Å, 2 Gd at 3.04 Å, 2 Ho at 3.06 Å
Al ×6 at 0.5000 0.0000 0.5000; neighbours 4 Al at 2.93 Å, 2 Gd at 2.97 Å, 2 Ho at 3.03 Å
Volume 152.7 Å³ per formula unit, formation energy -359 kJ/mol

---

Gd2Ir3Al9
Space group Cmcm (No. 63), 56 atoms in the conventional cell
Cell: a = 12.963 Å, b = 7.569 Å, c = 9.441 Å
Gd ×8 at 0.3381 0.1667 0.2500; neighbours 11 Al at 3.04–3.14 Å, 6 Ir at 3.40–3.46 Å, 3 Gd at 4.20–4.42 Å
Al ×16 at 0.6670 0.8316 0.0734; neighbours 3 Ir at 2.55–2.61 Å, 5 Al at 2.75–2.90 Å, 3 Gd at 3.04–3.05 Å
Al ×8 at 0.6045 0.5561 0.2500; neighbours 2 Ir at 2.55 Å, 6 Al at 2.71–2.87 Å, 2 Gd at 3.04–3.14 Å
Al ×8 at 0.5000 0.6664 0.5494; neighbours 3 Ir at 2.57–2.60 Å, 5 Al at 2.69–2.87 Å, 2 Gd at 3.10 Å
Al ×4 at 0.5000 0.1293 0.7500; neighbours 2 Ir at 2.56 Å, 6 Al at 2.74 Å, 2 Gd at 3.07 Å
Ir ×8 at 0.6715 0.5000 0.5000; neighbours 8 Al at 2.55–2.60 Å, 4 Gd at 3.44–3.46 Å
Ir ×4 at 0.5000 0.0000 0.5000; neighbours 8 Al at 2.56–2.61 Å, 4 Gd at 3.40 Å
Volume 231.6 Å³ per formula unit, formation energy -1198 kJ/mol

---

LaGdAl4
Space group F-43m (No. 216), 24 atoms in the conventional cell
Cell: a = 7.997 Å
La ×4 at 0.0000 0.0000 0.5000; neighbours 12 Al at 3.32 Å, 4 Gd at 3.46 Å
Gd ×4 at 0.7500 0.2500 0.2500; neighbours 12 Al at 3.32 Å, 4 La at 3.46 Å
Al ×16 at 0.8752 0.8752 0.1248; neighbours 6 Al at 2.82 Å, 3 Gd at 3.32 Å, 3 La at 3.32 Å
Volume 127.9 Å³ per formula unit, formation energy -313 kJ/mol

---

MgGd2Al
Space group Fm-3m (No. 225), 16 atoms in the conventional cell
Cell: a = 7.376 Å
Gd ×8 at 0.7500 0.2500 0.2500; neighbours 4 Mg at 3.19 Å, 4 Al at 3.19 Å, 6 Gd at 3.69 Å
Mg ×4 at 0.0000 0.0000 0.5000; neighbours 8 Gd at 3.19 Å
Al ×4 at 0.0000 0.0000 0.0000; neighbours 8 Gd at 3.19 Å
Volume 100.3 Å³ per formula unit, formation energy -116 kJ/mol


GdAlGe2O7
Space group P2_1/c (No. 14), 44 atoms in the conventional cell
Cell: a = 7.127 Å, b = 6.476 Å, c = 12.574 Å, β = 117.64 °
Gd ×4 at 0.2626 0.3525 0.5273; neighbours 9 O at 2.29–2.68 Å
Al ×4 at 0.2893 0.3992 0.2708; neighbours 5 O at 1.78–1.92 Å
Ge ×4 at 0.2874 0.6574 0.0464; neighbours 4 O at 1.70–1.77 Å
Ge ×4 at 0.1975 0.9115 0.2777; neighbours 4 O at 1.73–1.80 Å
O ×4 at 0.0753 0.3796 0.3066; neighbours 1 Ge at 1.74 Å, 1 Al at 1.78 Å, 1 Gd at 2.46 Å
O ×4 at 0.0897 0.8271 0.0232; neighbours 1 Ge at 1.70 Å, 2 Gd at 2.29–2.40 Å
O ×4 at 0.7210 0.6175 0.2788; neighbours 1 Ge at 1.73 Å, 1 Al at 1.92 Å, 1 Gd at 2.39 Å
O ×4 at 0.2488 0.0009 0.4240; neighbours 2 Ge at 1.76–1.80 Å, 1 Gd at 2.60 Å
O ×4 at 0.2954 0.4479 0.1333; neighbours 1 Ge at 1.73 Å, 1 Al at 1.78 Å, 1 Gd at 2.31 Å
O ×4 at 0.4922 0.8405 0.0816; neighbours 1 Ge at 1.77 Å, 1 Al at 1.83 Å, 2 Gd at 2.46–2.68 Å
O ×4 at 0.3435 0.6838 0.3124; neighbours 1 Ge at 1.74 Å, 1 Al at 1.91 Å, 1 Gd at 2.60 Å
Volume 128.5 Å³ per formula unit, formation energy -2979 kJ/mol

Ni6Gd3Al2H9
Space group Im-3m (No. 229), 80 atoms in the conventional cell
Cell: a = 9.218 Å
Gd ×12 at 0.0000 0.0000 0.7303; neighbours 10 H at 2.12–3.13 Å
Al ×8 at 0.7500 0.7500 0.2500; neighbours 2 H at 1.85 Å
Ni ×24 at 0.8393 0.8393 0.5000; neighbours 3 H at 1.69–2.10 Å
H ×16 at 0.8658 0.8658 0.1342; neighbours 1 Al at 1.85 Å, 3 Gd at 2.15 Å
H ×12 at 0.7500 0.5000 0.0000; neighbours 4 Ni at 1.69 Å, 4 Gd at 3.13 Å
H ×6 at 0.0000 0.0000 0.5000; neighbours 4 Ni at 2.10 Å, 2 Gd at 2.12 Å
H ×2 at 0.5000 0.5000 0.5000; neighbours 6 Gd at 2.49 Å
Volume 195.8 Å³ per formula unit, formation energy -752 kJ/mol

GdHoAl6
Space group P-6m2 (No. 187), 8 atoms in the conventional cell
Cell: a = 6.228 Å, c = 4.608 Å
Gd ×1 at 0.3333 0.6667 0.5000; neighbours 12 Al at 3.06–3.12 Å, 6 Ho at 4.27 Å, 2 Gd at 4.61 Å
Ho ×1 at 0.0000 0.0000 0.0000; neighbours 12 Al at 3.05–3.12 Å, 6 Gd at 4.27 Å, 2 Ho at 4.61 Å
Al ×3 at 0.3693 0.1847 0.5000; neighbours 6 Al at 2.78–2.80 Å, 2 Ho at 3.05 Å, 2 Gd at 3.12 Å
Al ×3 at 0.9605 0.4802 0.0000; neighbours 6 Al at 2.74–2.80 Å, 2 Gd at 3.06 Å, 2 Ho at 3.12 Å
Volume 154.8 Å³ per formula unit, formation energy -364 kJ/mol


Crystal structures of GdAsO4 (±4 kJ/mol)

a) P4/nbm, 70.8 Å³ per formula unit, relative energy 23.8 kJ/mol; a = 5.505 Å, c = 4.672 Å; origin choice 2
   Gd (0.250, 0.250, 0.500): 8 O at 2.40 Å
   As (0.750, 0.250, 0.000): 4 O at 1.70 Å
   O (0.916, 0.084, 0.765): 1 As at 1.70 Å, 2 Gd at 2.40 Å
b) Imma, 79.2 Å³ per formula unit, relative energy 65.6 kJ/mol; a = 5.585 Å, b = 7.746 Å, c = 7.322 Å
   Gd (0.000, 0.000, 0.500): 10 O at 2.29–3.18 Å
   As (0.500, 0.750, 0.575): 4 O at 1.67–1.69 Å
   O (0.239, 0.250, 0.543): 1 As at 1.69 Å, 2 Gd at 2.37 Å
   O (0.500, 0.066, 0.305): 1 As at 1.67 Å, 3 Gd at 2.29–3.18 Å
c) I4_1/a, 71.2 Å³ per formula unit, relative energy 0.0 kJ/mol; a = 5.021 Å, c = 11.295 Å; origin choice 2
   Gd (0.000, 0.250, 0.125): 8 O at 2.37–2.42 Å
   As (0.000, 0.250, 0.625): 4 O at 1.69 Å
   O (0.858, 0.002, 0.704): 1 As at 1.69 Å, 2 Gd at 2.37–2.42 Å


Relaxed crystal structures (±0.05 eV per atom)

Gd2AsO5
Space group P4/n (No. 85), 32 atoms in the conventional cell, origin choice 2
Cell: a = 8.377 Å, c = 5.747 Å
Gd ×8 at 0.1067 0.5985 0.2488; neighbours 8 O at 2.26–2.57 Å
As ×2 at 0.7500 0.7500 0.5436; neighbours 4 O at 1.80 Å, 1 As at 2.31 Å
As ×2 at 0.7500 0.7500 0.1411; neighbours 4 O at 1.79 Å, 1 As at 2.31 Å
O ×8 at 0.6650 0.5569 0.6054; neighbours 1 As at 1.80 Å, 3 Gd at 2.40–2.53 Å
O ×8 at 0.8362 0.5563 0.0980; neighbours 1 As at 1.79 Å, 3 Gd at 2.43–2.57 Å
O ×2 at 0.2500 0.7500 0.5000; neighbours 4 Gd at 2.27 Å
O ×2 at 0.2500 0.7500 0.0000; neighbours 4 Gd at 2.26 Å
Volume 100.8 Å³ per formula unit, formation energy -24.12 eV per formula unit

GdAsO4
Space group P4/nbm (No. 125), 12 atoms in the conventional cell, origin choice 2
Cell: a = 5.505 Å, c = 4.672 Å
Gd ×2 at 0.2500 0.2500 0.5000; neighbours 8 O at 2.40 Å
As ×2 at 0.7500 0.2500 0.0000; neighbours 4 O at 1.70 Å
O ×8 at 0.9164 0.0836 0.7650; neighbours 1 As at 1.70 Å, 2 Gd at 2.40 Å
Volume 70.8 Å³ per formula unit, formation energy -16.05 eV per formula unit

GdAsO4
Space group Cmcm (No. 63), 24 atoms in the conventional cell
Cell: a = 7.114 Å, b = 6.324 Å, c = 7.110 Å
Gd ×4 at 0.5000 0.8713 0.7500; neighbours 8 O at 2.29–2.56 Å
As ×4 at 0.5000 0.6358 0.2500; neighbours 4 O at 1.68 Å
O ×8 at 0.5000 0.8038 0.4331; neighbours 1 As at 1.68 Å, 2 Gd at 2.29–2.43 Å
O ×8 at 0.8129 0.9745 0.2500; neighbours 1 As at 1.68 Å, 2 Gd at 2.43–2.56 Å
Volume 80.0 Å³ per formula unit, formation energy -15.99 eV per formula unit

GdAsO4
Space group Imma (No. 74), 24 atoms in the conventional cell
Cell: a = 5.585 Å, b = 7.746 Å, c = 7.322 Å
Gd ×4 at 0.0000 0.0000 0.5000; neighbours 10 O at 2.29–3.18 Å
As ×4 at 0.5000 0.7500 0.5748; neighbours 4 O at 1.67–1.69 Å
O ×8 at 0.2395 0.2500 0.5427; neighbours 1 As at 1.69 Å, 2 Gd at 2.37 Å
O ×8 at 0.5000 0.0663 0.3046; neighbours 1 As at 1.67 Å, 3 Gd at 2.29–3.18 Å
Volume 79.2 Å³ per formula unit, formation energy -15.62 eV per formula unit

GdAsO4
Space group I4_1/a (No. 88), 24 atoms in the conventional cell, origin choice 2
Cell: a = 5.021 Å, c = 11.295 Å
Gd ×4 at 0.0000 0.2500 0.1250; neighbours 8 O at 2.37–2.42 Å
As ×4 at 0.0000 0.2500 0.6250; neighbours 4 O at 1.69 Å
O ×16 at 0.8578 0.0016 0.7037; neighbours 1 As at 1.69 Å, 2 Gd at 2.37–2.42 Å
Volume 71.2 Å³ per formula unit, formation energy -16.30 eV per formula unit

GdAsO3
Space group Pnma (No. 62), 20 atoms in the conventional cell
Cell: a = 11.457 Å, b = 5.171 Å, c = 4.271 Å
Gd ×4 at 0.3503 0.2500 0.0603; neighbours 9 O at 2.41–2.81 Å
As ×4 at 0.0707 0.2500 0.0340; neighbours 3 O at 1.76 Å
O ×8 at 0.1730 0.9990 0.0735; neighbours 1 As at 1.76 Å, 3 Gd at 2.41–2.56 Å
O ×4 at 0.4432 0.7500 0.1247; neighbours 1 As at 1.76 Å, 3 Gd at 2.49–2.81 Å
Volume 63.3 Å³ per formula unit, formation energy -13.40 eV per formula unit

GdPd3As2
Space group C2/m (No. 12), 36 atoms in the conventional cell
Cell: a = 16.483 Å, b = 4.013 Å, c = 9.929 Å, β = 107.66 °
Gd ×4 at 0.8454 0.0000 0.7987; neighbours 6 As at 3.06–3.19 Å, 11 Pd at 3.16–3.59 Å, 3 Gd at 4.01–4.46 Å
Gd ×2 at 0.5000 0.5000 0.5000; neighbours 10 Pd at 3.09–3.70 Å, 6 As at 3.11–3.13 Å, 4 Gd at 4.01–4.46 Å
As ×4 at 0.6359 0.0000 0.9550; neighbours 7 Pd at 2.38–2.65 Å, 2 Gd at 3.11 Å
As ×4 at 0.9600 0.5000 0.7108; neighbours 5 Pd at 2.46–2.74 Å, 4 Gd at 3.06–3.11 Å
As ×4 at 0.6983 0.5000 0.6322; neighbours 6 Pd at 2.46–2.56 Å, 3 Gd at 3.13–3.19 Å
Pd ×4 at 0.8186 0.5000 0.5335; neighbours 4 As at 2.46–2.56 Å, 3 Pd at 2.77–2.94 Å, 5 Gd at 3.23–3.70 Å
Pd ×4 at 0.5424 0.5000 0.8313; neighbours 4 As at 2.51–2.60 Å, 5 Pd at 2.83–2.92 Å, 3 Gd at 3.15–3.58 Å
Pd ×4 at 0.7782 0.0000 0.1102; neighbours 4 As at 2.38–2.65 Å, 5 Pd at 2.83–2.91 Å, 3 Gd at 3.18–3.59 Å
Pd ×4 at 0.6219 0.0000 0.6986; neighbours 4 As at 2.49–2.71 Å, 5 Pd at 2.77–2.92 Å, 3 Gd at 3.09–3.51 Å
Pd ×2 at 0.0000 0.5000 0.0000; neighbours 4 As at 2.41–2.74 Å, 4 Pd at 2.83 Å, 4 Gd at 3.38 Å
Volume 104.3 Å³ per formula unit, formation energy -5.39 eV per formula unit

GdAsS
Space group Pnma (No. 62), 12 atoms in the conventional cell
Cell: a = 16.901 Å, b = 3.821 Å, c = 3.860 Å
Gd ×4 at 0.3546 0.7500 0.2316; neighbours 5 S at 2.80–2.84 Å, 4 As at 3.07–3.14 Å
As ×4 at 0.0014 0.2500 0.2155; neighbours 2 As at 2.53 Å, 4 Gd at 3.07–3.14 Å
S ×4 at 0.1865 0.7500 0.2341; neighbours 5 Gd at 2.80–2.84 Å
Volume 62.3 Å³ per formula unit, formation energy -5.45 eV per formula unit


Relaxed crystal structures (±0.05 eV/atom)

GdAuSn
Space group P6_3mc (No. 186), 6 atoms in the conventional cell
Cell: a = 4.640 Å, c = 7.378 Å
Gd ×2 at 0.0000 0.0000 0.9025
Sn ×2 at 0.6667 0.3333 0.1243
Au ×2 at 0.3333 0.6667 0.2183
Volume 68.8 Å³ per formula unit, formation energy -0.922 eV/atom
Same arrangement of atoms: LuCuPb, LaAuPb, LuAgSn, DyCuPb

Li5Mn3Ti2O10
Space group P-1 (No. 2), 20 atoms in the conventional cell
Cell: a = 5.160 Å, b = 5.180 Å, c = 7.732 Å, α = 107.54 °, β = 101.32 °, γ = 101.43 °
Li ×2 at 0.2221 0.8937 0.3973
Li ×2 at 0.3863 0.2936 0.7772
Li ×1 at 0.5000 0.5000 0.5000
Ti ×2 at 0.0991 0.7169 0.6886
Mn ×1 at 0.0000 0.5000 0.0000
Mn ×2 at 0.6882 0.8867 0.8983
O ×2 at 0.0494 0.0692 0.8326
O ×2 at 0.1388 0.3307 0.5445
O ×2 at 0.3110 0.6838 0.9355
O ×2 at 0.2190 0.4957 0.2333
O ×2 at 0.4241 0.8890 0.6522
Volume 185.7 Å³ per formula unit, formation energy -2.561 eV/atom

EuNi2P2
Space group I4/mmm (No. 139), 10 atoms in the conventional cell
Cell: a = 3.924 Å, c = 9.438 Å
Eu ×2 at 0.5000 0.5000 0.5000
Ni ×4 at 0.0000 0.5000 0.7500
P ×4 at 0.0000 0.0000 0.6248
Volume 72.7 Å³ per formula unit, formation energy -0.920 eV/atom
Same arrangement of atoms: URh2Si2, ErRh2Si2, TbPd2Si2, ThFe2Ge2

Li3Cr2HP4O14
Space group P1 (No. 1), 24 atoms in the conventional cell
Cell: a = 4.912 Å, b = 4.986 Å, c = 12.548 Å, α = 85.85 °, β = 82.92 °, γ = 62.73 °
Li ×1 at 0.7957 0.2162 0.0708
Li ×1 at 0.0080 0.5212 0.4932
Li ×1 at 0.2018 0.7847 0.9312
Cr ×1 at 0.9260 0.5378 0.7514
Cr ×1 at 0.0707 0.4625 0.2493
P ×1 at 0.5909 0.1288 0.6268
P ×1 at 0.5516 0.1462 0.8538
P ×1 at 0.4458 0.8560 0.1468
P ×1 at 0.4008 0.8685 0.3755
H ×1 at 0.5284 0.4695 0.5042
O ×1 at 0.7444 0.7916 0.6192
O ×1 at 0.5492 0.8439 0.8448
O ×1 at 0.7754 0.1400 0.9256
O ×1 at 0.6965 0.2032 0.7341
O ×1 at 0.7112 0.2788 0.5353
O ×1 at 0.7674 0.5929 0.1307
O ×1 at 0.2453 0.2742 0.6399
O ×1 at 0.7493 0.7253 0.3605
O ×1 at 0.2307 0.4098 0.8690
O ×1 at 0.2835 0.7194 0.4643
O ×1 at 0.2996 0.7988 0.2649
O ×1 at 0.2239 0.8637 0.0735
O ×1 at 0.4482 0.1589 0.1548
O ×1 at 0.2556 0.2082 0.3802
Volume 271.0 Å³ per formula unit, formation energy -2.393 eV/atom

Li5SbS
Space group Pnma (No. 62), 28 atoms in the conventional cell
Cell: a = 9.650 Å, b = 6.106 Å, c = 8.081 Å
Li ×4 at 0.8069 0.7500 0.3209
Li ×8 at 0.1290 0.5062 0.9494
Li ×8 at 0.0806 0.4848 0.3384
Sb ×4 at 0.6751 0.7500 0.8676
S ×4 at 0.0370 0.7500 0.1432
Volume 119.0 Å³ per formula unit, formation energy -1.008 eV/atom

Mg14FeCu
Space group P-6m2 (No. 187), 16 atoms in the conventional cell
Cell: a = 6.210 Å, c = 9.886 Å
Mg ×3 at 0.0007 0.5003 0.0000
Mg ×3 at 0.9987 0.4993 0.5000
Mg ×6 at 0.1598 0.8402 0.2503
Mg ×2 at 0.6667 0.3333 0.2495
Fe ×1 at 0.0000 0.0000 0.0000
Cu ×1 at 0.0000 0.0000 0.5000
Volume 330.2 Å³ per formula unit, formation energy 0.088 eV/atom
Same arrangement of atoms: BaMg14Sb, NaMg14Mo, Mg14CeCd, Mg14YNb